Relaxed crystal structures (calculated, machine-learned potential, ±0.05 eV/atom)

### Co2P
Space group P-62m (No. 189), 9 atoms in the conventional cell
Cell: a = 5.721 Å, c = 3.389 Å
Co ×3 at 0.6009 0.0000 0.5000; neighbours 5 P at 2.28–2.44 Å, 12 Co at 2.59–3.39 Å
Co ×3 at 0.0000 0.2586 0.0000; neighbours 4 P at 2.15–2.25 Å, 10 Co at 2.56–3.39 Å
P ×1 at 0.0000 0.0000 0.5000; neighbours 9 Co at 2.25–2.28 Å
P ×2 at 0.6667 0.3333 0.0000; neighbours 9 Co at 2.15–2.44 Å
Volume 32.0 Å³ per formula unit, formation energy -0.500 eV/atom

---

### Sr2Nb2O7
Space group Cmc2_1 (No. 36), 44 atoms in the conventional cell
Cell: a = 3.951 Å, b = 26.621 Å, c = 5.693 Å
Sr ×4 at 0.0000 0.7065 0.9622; neighbours 9 O at 2.46–3.31 Å
Sr ×4 at 0.0000 0.5515 0.5307; neighbours 12 O at 2.52–3.04 Å
Nb ×4 at 0.5000 0.6622 0.4977; neighbours 6 O at 1.81–2.31 Å
Nb ×4 at 0.0000 0.9419 0.5293; neighbours 6 O at 1.83–2.25 Å
O ×4 at 0.0000 0.5486 0.0547; neighbours 2 Nb at 2.00 Å, 3 Sr at 2.67–2.98 Å
O ×4 at 0.5000 0.5926 0.3337; neighbours 2 Nb at 1.96–2.08 Å, 2 Sr at 2.52 Å
O ×4 at 0.5000 0.7000 0.2333; neighbours 1 Nb at 1.81 Å, 3 Sr at 2.51–2.81 Å
O ×4 at 0.0000 0.7848 0.2094; neighbours 1 Nb at 1.86 Å, 3 Sr at 2.46–2.51 Å
O ×4 at 0.5000 0.5078 0.7779; neighbours 2 Nb at 1.96–2.25 Å, 4 Sr at 2.69–2.91 Å
O ×4 at 0.5000 0.6112 0.8265; neighbours 2 Nb at 1.83–2.31 Å, 4 Sr at 3.04–3.31 Å
O ×4 at 0.0000 0.6510 0.5344; neighbours 2 Nb at 2.01 Å, 2 Sr at 2.65–2.85 Å
Volume 149.7 Å³ per formula unit, formation energy -3.210 eV/atom


Relaxed crystal structures (±0.05 eV per atom)

Hf2N2O
Space group P1 (No. 1), 40 atoms in the conventional cell
Cell: a = 8.683 Å, b = 8.696 Å, c = 8.697 Å, α = 109.58 °, β = 109.46 °, γ = 109.26 °
Hf ×1 at 0.5402 0.7588 0.7884
Hf ×1 at 0.5019 0.4902 0.0081
Hf ×1 at 0.7476 0.7781 0.5263
Hf ×1 at 0.2501 0.7146 0.9591
Hf ×1 at 0.2807 0.5325 0.2412
Hf ×1 at 0.7955 0.0394 0.2580
Hf ×1 at 0.9902 0.9879 0.9972
Hf ×1 at 0.9663 0.2485 0.7135
Hf ×1 at 0.0324 0.7498 0.2895
Hf ×1 at 0.5108 0.0179 0.5085
Hf ×1 at 0.0083 0.5051 0.4954
Hf ×1 at 0.2185 0.9613 0.7507
Hf ×1 at 0.7138 0.4692 0.7523
Hf ×1 at 0.7509 0.2869 0.0286
Hf ×1 at 0.2454 0.2049 0.4647
Hf ×1 at 0.4612 0.2458 0.2133
N ×1 at 0.7231 0.9809 0.4487
N ×1 at 0.0464 0.2764 0.5129
N ×1 at 0.2253 0.4564 0.9655
N ×1 at 0.2351 0.9622 0.0143
N ×1 at 0.2723 0.7338 0.7272
N ×1 at 0.0361 0.4877 0.2619
N ×1 at 0.7562 0.0320 0.9886
N ×1 at 0.7436 0.2302 0.7722
N ×1 at 0.7704 0.7270 0.7571
N ×1 at 0.5110 0.2427 0.4670
N ×1 at 0.9916 0.9576 0.2272
N ×1 at 0.7707 0.5509 0.0336
N ×1 at 0.9542 0.7279 0.4902
N ×1 at 0.2757 0.0123 0.5467
N ×1 at 0.4674 0.2271 0.9561
N ×1 at 0.5396 0.5306 0.2741
O ×1 at 0.4539 0.4689 0.7297
O ×1 at 0.5320 0.7710 0.0422
O ×1 at 0.0142 0.0496 0.7763
O ×1 at 0.4827 0.7619 0.5340
O ×1 at 0.2240 0.2715 0.2328
O ×1 at 0.2680 0.7727 0.2305
O ×1 at 0.9654 0.5139 0.7397
O ×1 at 0.7274 0.2640 0.2770
Volume 63.3 Å³ per formula unit, formation energy -11.97 eV per formula unit

---

Cs2In3
Space group I4/mmm (No. 139), 20 atoms in the conventional cell
Cell: a = 6.849 Å, c = 16.337 Å
Cs ×4 at 0.0000 0.0000 0.3878
Cs ×4 at 0.5000 0.0000 0.2500
In ×8 at 0.2958 0.0000 0.0000
In ×4 at 0.0000 0.0000 0.1413
Volume 191.6 Å³ per formula unit, formation energy -1.20 eV per formula unit

---

NiP4O11
Space group P2_1/c (No. 14), 64 atoms in the conventional cell
Cell: a = 7.984 Å, b = 12.230 Å, c = 10.895 Å, β = 130.27 °
Ni ×4 at 0.5104 0.4682 0.7386
P ×4 at 0.4996 0.2138 0.6035
P ×4 at 0.1487 0.1674 0.2660
P ×4 at 0.1644 0.4955 0.3467
P ×4 at 0.1486 0.8511 0.4040
O ×4 at 0.7120 0.8992 0.7453
O ×4 at 0.2997 0.4645 0.3046
O ×4 at 0.3383 0.7836 0.4378
O ×4 at 0.5016 0.1048 0.6596
O ×4 at 0.5432 0.3137 0.6932
O ×4 at 0.7924 0.4254 0.9695
O ×4 at 0.2695 0.2349 0.4237
O ×4 at 0.0172 0.2582 0.1305
O ×4 at 0.0342 0.9067 0.2378
O ×4 at 0.0277 0.6037 0.2427
O ×4 at 0.2469 0.5113 0.5110
Volume 202.9 Å³ per formula unit, formation energy -35.99 eV per formula unit

---

Li5MnP3O11
Space group P-1 (No. 2), 40 atoms in the conventional cell
Cell: a = 5.223 Å, b = 8.564 Å, c = 9.463 Å, α = 84.64 °, β = 89.62 °, γ = 85.10 °
Li ×2 at 0.7730 0.6619 0.6567
Li ×2 at 0.7035 0.3923 0.1684
Li ×2 at 0.6935 0.6295 0.3262
Li ×2 at 0.8116 0.3849 0.8452
Li ×2 at 0.4853 0.9679 0.1479
Mn ×1 at 0.0000 0.0000 0.0000
Mn ×1 at 0.5000 0.0000 0.5000
P ×2 at 0.9818 0.0689 0.6850
P ×2 at 0.7913 0.7037 0.9812
P ×2 at 0.7398 0.3410 0.5176
O ×2 at 0.0737 0.7301 0.9449
O ×2 at 0.9819 0.2243 0.5762
O ×2 at 0.8473 0.1281 0.8163
O ×2 at 0.7830 0.6115 0.1286
O ×2 at 0.8451 0.4190 0.3826
O ×2 at 0.7352 0.9797 0.2935
O ×2 at 0.8285 0.9485 0.6272
O ×2 at 0.6717 0.4420 0.6377
O ×2 at 0.6695 0.6185 0.8666
O ×2 at 0.6559 0.8705 0.9914
O ×2 at 0.4866 0.7539 0.5069
Volume 209.9 Å³ per formula unit, formation energy -51.78 eV per formula unit